Crystal structures (calculated, ±5 kJ/mol per atom)

### Rh2CuPb
Space group Fm-3m (No. 225), 16 atoms in the conventional cell
Cell: a = 6.204 Å
Cu ×4 at 0.0000 0.0000 0.0000; neighbours 8 Rh at 2.69 Å, 6 Pb at 3.10 Å
Rh ×8 at 0.2500 0.7500 0.2500; neighbours 4 Cu at 2.69 Å, 4 Pb at 2.69 Å, 6 Rh at 3.10 Å
Pb ×4 at 0.5000 0.5000 0.5000; neighbours 8 Rh at 2.69 Å, 6 Cu at 3.10 Å
Volume 59.7 Å³ per formula unit, formation energy -46 kJ/mol

### CuPbSbS3
Space group Pmn2_1 (No. 31), 24 atoms in the conventional cell
Cell: a = 7.724 Å, b = 8.138 Å, c = 8.723 Å
Cu ×4 at 0.7426 0.7746 0.4279; neighbours 4 S at 2.28–2.39 Å
Sb ×2 at 0.0000 0.5723 0.0551; neighbours 3 S at 2.46 Å
Sb ×2 at 0.0000 0.9894 0.6655; neighbours 3 S at 2.43–2.46 Å
Pb ×2 at 0.0000 0.4258 0.5037; neighbours 6 S at 2.77–3.50 Å
Pb ×2 at 0.0000 0.0550 0.1872; neighbours 7 S at 2.78–3.34 Å
S ×2 at 0.5000 0.2671 0.7940; neighbours 2 Cu at 2.33 Å, 1 Sb at 2.46 Å, 2 Pb at 2.78–3.10 Å
S ×2 at 0.5000 0.7394 0.2831; neighbours 2 Cu at 2.28 Å, 1 Sb at 2.43 Å, 1 Pb at 2.78 Å
S ×4 at 0.7634 0.0598 0.4885; neighbours 1 Cu at 2.39 Å, 1 Sb at 2.46 Å, 3 Pb at 2.83–3.50 Å
S ×4 at 0.2613 0.6055 0.6427; neighbours 1 Cu at 2.32 Å, 1 Sb at 2.46 Å, 2 Pb at 2.77–3.34 Å
Volume 137.1 Å³ per formula unit, formation energy -235 kJ/mol

### Cu2PbSiS4
Space group P3_221 (No. 154), 24 atoms in the conventional cell
Cell: a = 6.019 Å, c = 15.098 Å
Cu ×6 at 0.4089 0.3310 0.7450; neighbours 4 S at 2.29–2.37 Å
Si ×3 at 0.7146 0.0000 0.6667; neighbours 4 S at 2.12 Å
Pb ×3 at 0.5346 0.0000 0.1667; neighbours 8 S at 3.02–3.17 Å
S ×6 at 0.4894 0.9772 0.5554; neighbours 1 Si at 2.12 Å, 2 Cu at 2.29–2.36 Å, 2 Pb at 3.13 Å
S ×6 at 0.3273 0.0877 0.3369; neighbours 1 Si at 2.12 Å, 2 Cu at 2.29–2.37 Å, 2 Pb at 3.02–3.17 Å
Volume 157.9 Å³ per formula unit, formation energy -453 kJ/mol

Crystal structures (±0.03 eV/atom)

### SrCu2PbS4
Space group P3_221 (No. 154), 24 atoms in the conventional cell
Cell: a = 6.342 Å, c = 15.525 Å
Sr ×3; neighbours 8 S at 3.09–3.40 Å
Cu ×6; neighbours 4 S at 2.27–2.35 Å
Pb ×3; neighbours 4 S at 2.48 Å
S ×6; neighbours 2 Cu at 2.28–2.35 Å, 1 Pb at 2.50 Å, 2 Sr at 3.09–3.22 Å
S ×6; neighbours 2 Cu at 2.27–2.35 Å, 1 Pb at 2.48 Å, 2 Sr at 3.09–3.40 Å
Volume 180.3 Å³ per formula unit, formation energy -0.793 eV/atom
Same arrangement of atoms: SrCu2SnS4

### CuPbTmS3
Space group Cmcm (No. 63), 24 atoms in the conventional cell
Cell: a = 3.873 Å, b = 12.812 Å, c = 10.013 Å
Tm ×4; neighbours 6 S at 2.69 Å
Cu ×4; neighbours 4 S at 2.32–2.38 Å
Pb ×4; neighbours 8 S at 2.97–3.46 Å
S ×4; neighbours 2 Cu at 2.38 Å, 2 Tm at 2.69 Å, 2 Pb at 2.97 Å
S ×8; neighbours 1 Cu at 2.32 Å, 2 Tm at 2.70 Å, 3 Pb at 3.04–3.46 Å
Volume 124.2 Å³ per formula unit, formation energy -1.265 eV/atom

### Cu3PbScSe4
Space group P-43m (No. 215), 9 atoms in the conventional cell
Cell: a = 6.085 Å
Sc ×1; neighbours 4 Se at 2.46 Å
Cu ×3; neighbours 4 Se at 2.58 Å
Pb ×1; neighbours 4 Se at 2.81 Å
Se ×4; neighbours 1 Sc at 2.46 Å, 3 Cu at 2.58 Å, 1 Pb at 2.81 Å
Volume 225.3 Å³ per formula unit, formation energy -0.597 eV/atom
Same arrangement of atoms: Cu3NiHgSe4, Cu3HgYSe4, CsCu3ZrSe4, KCu3ZrSe4

### TlCu3PbSe4
Space group P-43m (No. 215), 9 atoms in the conventional cell
Cell: a = 6.132 Å
Tl ×1; neighbours 4 Se at 2.58 Å
Cu ×3; neighbours 4 Se at 2.63 Å
Pb ×1; neighbours 4 Se at 2.73 Å
Se ×4; neighbours 1 Tl at 2.58 Å, 3 Cu at 2.63 Å, 1 Pb at 2.73 Å
Volume 230.5 Å³ per formula unit, formation energy -0.046 eV/atom
Same arrangement of atoms: RbCu3ZrSe4, ZnCu3GaSe4, NaCu3MnSe4, CdCu3YSe4

### CuPbTmSe3
Space group Cmcm (No. 63), 24 atoms in the conventional cell
Cell: a = 4.011 Å, b = 13.329 Å, c = 10.369 Å
Tm ×4; neighbours 6 Se at 2.80 Å
Cu ×4; neighbours 4 Se at 2.45–2.49 Å
Pb ×4; neighbours 8 Se at 3.09–3.58 Å
Se ×8; neighbours 1 Cu at 2.45 Å, 2 Tm at 2.82 Å, 3 Pb at 3.12–3.58 Å
Se ×4; neighbours 2 Cu at 2.49 Å, 2 Tm at 2.80 Å, 2 Pb at 3.09 Å
Volume 138.6 Å³ per formula unit, formation energy -1.154 eV/atom

### CuPbTmSe3
Space group Pnma (No. 62), 24 atoms in the conventional cell
Cell: a = 10.397 Å, b = 4.013 Å, c = 13.318 Å
Tm ×4; neighbours 6 Se at 2.80–2.84 Å
Cu ×4; neighbours 4 Se at 2.43–2.49 Å
Pb ×4; neighbours 7 Se at 3.09–3.25 Å
Se ×4; neighbours 1 Cu at 2.46 Å, 2 Tm at 2.84 Å, 3 Pb at 3.11–3.25 Å
Se ×4; neighbours 1 Cu at 2.43 Å, 2 Tm at 2.80 Å, 2 Pb at 3.15 Å
Se ×4; neighbours 2 Cu at 2.49 Å, 2 Tm at 2.81 Å, 2 Pb at 3.09 Å
Volume 138.9 Å³ per formula unit, formation energy -1.155 eV/atom